Crystal structure (computed, from a machine-learned potential, ±0.7 kcal/mol per atom)

Li4Mn3NbO8
Space group P1 (No. 1), 16 atoms in the conventional cell
Cell: a = 5.917 Å, b = 5.989 Å, c = 6.039 Å, α = 60.63 °, β = 61.21 °, γ = 62.17 °
Li ×1 at 0.5055 0.5003 0.4829; neighbours 6 O at 2.19–2.39 Å
Li ×1 at 0.0024 0.0003 0.5021; neighbours 6 O at 2.08–2.20 Å
Li ×1 at 0.9776 0.5466 0.9592; neighbours 5 O at 2.04–2.36 Å
Li ×1 at 0.4994 0.9989 0.0063; neighbours 6 O at 2.06–2.27 Å
Mn ×1 at 0.4931 0.4941 0.9984; neighbours 6 O at 2.10–2.24 Å
Mn ×1 at 0.5021 0.9907 0.5059; neighbours 6 O at 1.89–2.30 Å
Mn ×1 at 0.9995 0.4937 0.4952; neighbours 6 O at 2.12–2.21 Å
Nb ×1 at 0.0003 0.0048 0.0061; neighbours 6 O at 1.96–2.07 Å
O ×1 at 0.2783 0.2175 0.2890; neighbours 3 Mn at 1.89–2.12 Å, 2 Li at 2.08–2.19 Å
O ×1 at 0.7732 0.7528 0.2215; neighbours 1 Nb at 2.01 Å, 3 Li at 2.04–2.19 Å, 2 Mn at 2.15–2.27 Å
O ×1 at 0.7652 0.2225 0.7763; neighbours 1 Nb at 1.99 Å, 3 Li at 2.06–2.37 Å, 2 Mn at 2.14–2.16 Å
O ×1 at 0.7318 0.7601 0.7243; neighbours 3 Mn at 1.92–2.16 Å, 3 Li at 2.06–2.27 Å
O ×1 at 0.2392 0.7813 0.7532; neighbours 2 Mn at 1.99–2.15 Å, 1 Nb at 2.07 Å, 3 Li at 2.09–2.39 Å
O ×1 at 0.2262 0.2448 0.7822; neighbours 1 Nb at 1.96 Å, 3 Li at 2.11–2.26 Å, 2 Mn at 2.21–2.30 Å
O ×1 at 0.2386 0.7667 0.2293; neighbours 1 Nb at 1.98 Å, 3 Li at 2.07–2.23 Å, 2 Mn at 2.16–2.19 Å
O ×1 at 0.7564 0.2138 0.2571; neighbours 1 Nb at 2.00 Å, 2 Mn at 2.01–2.24 Å, 3 Li at 2.10–2.36 Å
Volume 155.8 Å³ per formula unit, formation energy -855 kcal/mol